# Crystal structures (calculated, ±5 kJ/mol per atom)

### Sr2HgGa
Space group Fm-3m (No. 225), 16 atoms in the conventional cell
Cell: a = 7.806 Å
Sr ×8 at 0.2500 0.7500 0.7500; neighbours 4 Hg at 3.38 Å, 4 Ga at 3.38 Å, 6 Sr at 3.90 Å
Ga ×4 at 0.0000 0.0000 0.0000; neighbours 8 Sr at 3.38 Å
Hg ×4 at 0.5000 0.5000 0.5000; neighbours 8 Sr at 3.38 Å
Volume 118.9 Å³ per formula unit, formation energy -183 kJ/mol

---

### Sr2HgGa
Space group Amm2 (No. 38), 8 atoms in the conventional cell
Cell: a = 4.819 Å, b = 4.259 Å, c = 12.139 Å
Sr ×2 at 0.0000 0.5000 0.8558; neighbours 3 Hg at 3.34–3.50 Å, 4 Ga at 3.34 Å, 10 Sr at 4.11–4.82 Å
Sr ×2 at 0.5000 0.5000 0.1447; neighbours 4 Hg at 3.35 Å, 3 Ga at 3.35–3.48 Å, 10 Sr at 4.11–4.82 Å
Ga ×2 at 0.5000 0.0000 0.9317; neighbours 2 Hg at 2.92 Å, 7 Sr at 3.34–3.48 Å
Hg ×2 at 0.0000 0.0000 0.0678; neighbours 2 Ga at 2.92 Å, 7 Sr at 3.34–3.50 Å
Volume 124.6 Å³ per formula unit, formation energy -182 kJ/mol

---

### HgGa2Te4
Space group I-4 (No. 82), 14 atoms in the conventional cell
Cell: a = 6.093 Å, c = 11.714 Å
Ga ×2 at 0.0000 0.5000 0.7500; neighbours 4 Te at 2.62 Å
Ga ×2 at 0.5000 0.5000 0.5000; neighbours 4 Te at 2.63 Å
Hg ×2 at 0.0000 0.5000 0.2500; neighbours 4 Te at 2.80 Å
Te ×8 at 0.7791 0.7529 0.6103; neighbours 2 Ga at 2.62 Å, 1 Hg at 2.80 Å
Volume 217.4 Å³ per formula unit, formation energy -258 kJ/mol

---

### HgGa2Te4
Space group P1 (No. 1), 28 atoms in the conventional cell
Cell: a = 7.372 Å, b = 8.509 Å, c = 14.064 Å, α = 89.89 °, β = 79.43 °, γ = 89.88 °
Ga ×1 at 0.9915 0.2569 0.4971; neighbours 4 Te at 2.62–2.66 Å
Ga ×1 at 0.7553 0.7675 0.2493; neighbours 4 Te at 2.53–2.77 Å
Ga ×1 at 0.5088 0.7495 0.0041; neighbours 4 Te at 2.62–2.69 Å
Ga ×1 at 0.5184 0.2428 0.0002; neighbours 4 Te at 2.63–2.66 Å
Ga ×1 at 0.7603 0.0087 0.7527; neighbours 4 Te at 2.59–2.66 Å
Ga ×1 at 0.2318 0.7429 0.7513; neighbours 4 Te at 2.53–2.74 Å
Ga ×1 at 0.4944 0.4975 0.5059; neighbours 4 Te at 2.60–2.67 Å
Ga ×1 at 0.7423 0.2393 0.2518; neighbours 4 Te at 2.62–2.70 Å
Hg ×1 at 0.0013 0.9882 0.0007; neighbours 4 Te at 2.76–2.83 Å
Hg ×1 at 0.8064 0.4677 0.7397; neighbours 4 Te at 2.68–3.04 Å
Hg ×1 at 0.5068 0.0088 0.5034; neighbours 4 Te at 2.77–2.82 Å
Hg ×1 at 0.1866 0.5125 0.2483; neighbours 4 Te at 2.68–3.00 Å
Te ×1 at 0.5668 0.7507 0.8099; neighbours 3 Ga at 2.66–2.74 Å, 1 Hg at 3.04 Å
Te ×1 at 0.8267 0.5259 0.5438; neighbours 2 Ga at 2.61 Å, 1 Hg at 2.78 Å
Te ×1 at 0.2884 0.2641 0.5801; neighbours 2 Ga at 2.60–2.66 Å, 1 Hg at 2.80 Å
Te ×1 at 0.0624 0.2146 0.3079; neighbours 2 Ga at 2.63 Å, 1 Hg at 2.77 Å
Te ×1 at 0.5217 0.0013 0.3034; neighbours 2 Ga at 2.62–2.65 Å, 1 Hg at 2.80 Å
Te ×1 at 0.0486 0.7899 0.3177; neighbours 1 Ga at 2.53 Å, 1 Hg at 2.68 Å
Te ×1 at 0.3266 0.9985 0.0803; neighbours 2 Ga at 2.63–2.65 Å, 1 Hg at 2.83 Å
Te ×1 at 0.8244 0.7105 0.0618; neighbours 2 Ga at 2.62–2.64 Å, 1 Hg at 2.76 Å
Te ×1 at 0.3051 0.4946 0.0461; neighbours 2 Ga at 2.64–2.66 Å, 1 Hg at 2.82 Å
Te ×1 at 0.8316 0.2753 0.0625; neighbours 2 Ga at 2.63 Å, 1 Hg at 2.81 Å
Te ×1 at 0.0870 0.4978 0.8354; neighbours 1 Ga at 2.53 Å, 1 Hg at 2.68 Å
Te ×1 at 0.5392 0.2408 0.8107; neighbours 2 Ga at 2.59–2.64 Å, 1 Hg at 2.81 Å
Te ×1 at 0.0863 0.0229 0.8000; neighbours 2 Ga at 2.61–2.65 Å, 1 Hg at 2.79 Å
Te ×1 at 0.8435 0.9862 0.5628; neighbours 2 Ga at 2.64 Å, 1 Hg at 2.77 Å
Te ×1 at 0.2859 0.7421 0.5601; neighbours 2 Ga at 2.62–2.65 Å, 1 Hg at 2.82 Å
Te ×1 at 0.5519 0.5024 0.3130; neighbours 3 Ga at 2.67–2.77 Å, 1 Hg at 3.00 Å
Volume 216.8 Å³ per formula unit, formation energy -235 kJ/mol

---

### Hg12Ga2Te15
Space group Cm (No. 8), 58 atoms in the conventional cell
Cell: a = 7.833 Å, b = 13.568 Å, c = 18.378 Å, β = 98.17 °
Ga ×4 at 0.5988 0.6666 0.7965; neighbours 4 Te at 2.61–2.67 Å
Hg ×2 at 0.5075 0.5000 0.9901; neighbours 4 Te at 2.77–2.80 Å
Hg ×2 at 0.4006 0.0000 0.1974; neighbours 4 Te at 2.79 Å
Hg ×4 at 0.9912 0.6720 0.9900; neighbours 4 Te at 2.77–2.80 Å
Hg ×2 at 0.2974 0.5000 0.4053; neighbours 4 Te at 2.78–2.80 Å
Hg ×4 at 0.3982 0.6659 0.1971; neighbours 4 Te at 2.78 Å
Hg ×2 at 0.7357 0.5000 0.6099; neighbours 4 Te at 2.72–2.85 Å
Hg ×4 at 0.8032 0.6645 0.4030; neighbours 4 Te at 2.78–2.81 Å
Hg ×4 at 0.1872 0.6510 0.6100; neighbours 4 Te at 2.72–2.85 Å
Te ×2 at 0.3557 0.0000 0.0441; neighbours 4 Hg at 2.77–2.80 Å
Te ×2 at 0.2510 0.5000 0.2520; neighbours 4 Hg at 2.78 Å
Te ×4 at 0.3440 0.6628 0.0439; neighbours 4 Hg at 2.77–2.80 Å
Te ×2 at 0.6515 0.5000 0.4573; neighbours 4 Hg at 2.78–2.80 Å
Te ×4 at 0.7497 0.6669 0.2498; neighbours 4 Hg at 2.79 Å
Te ×2 at 0.0618 0.5000 0.6845; neighbours 3 Hg at 2.72 Å
Te ×4 at 0.1528 0.6680 0.4573; neighbours 4 Hg at 2.78–2.81 Å
Te ×2 at 0.4549 0.5000 0.8363; neighbours 2 Ga at 2.67 Å, 1 Hg at 2.80 Å
Te ×4 at 0.5509 0.6665 0.6528; neighbours 1 Ga at 2.61 Å, 3 Hg at 2.85 Å
Te ×4 at 0.9407 0.6714 0.8362; neighbours 2 Ga at 2.67 Å, 1 Hg at 2.80 Å
Volume 966.7 Å³ per formula unit, formation energy -650 kJ/mol

---

### Y2HgGa
Space group Amm2 (No. 38), 8 atoms in the conventional cell
Cell: a = 4.398 Å, b = 3.979 Å, c = 11.192 Å
Y ×2 at 0.5000 0.0000 0.6042; neighbours 3 Ga at 3.05–3.23 Å, 4 Hg at 3.06 Å, 10 Y at 3.79–4.40 Å
Y ×2 at 0.0000 0.5000 0.3930; neighbours 4 Ga at 3.05 Å, 3 Hg at 3.11–3.18 Å, 10 Y at 3.79–4.40 Å
Ga ×2 at 0.5000 0.0000 0.3313; neighbours 2 Hg at 2.84 Å, 7 Y at 3.05–3.23 Å
Hg ×2 at 0.0000 0.5000 0.6714; neighbours 2 Ga at 2.84 Å, 7 Y at 3.06–3.18 Å
Volume 97.9 Å³ per formula unit, formation energy -260 kJ/mol

---

### HoGa3
Space group Pm-3m (No. 221), 4 atoms in the conventional cell
Cell: a = 4.200 Å
Ho ×1 at 0.5000 0.5000 0.5000; neighbours 12 Ga at 2.97 Å, 6 Ho at 4.20 Å
Ga ×3 at 0.5000 0.0000 0.0000; neighbours 4 Ho at 2.97 Å, 8 Ga at 2.97 Å
Volume 74.1 Å³ per formula unit, formation energy -240 kJ/mol

---

### HoGa6
Space group P4/nbm (No. 125), 14 atoms in the conventional cell, origin choice 2
Cell: a = 5.886 Å, c = 7.489 Å
Ho ×2 at 0.7500 0.2500 0.0000; neighbours 16 Ga at 3.02–3.76 Å, 4 Ho at 4.16 Å
Ga ×4 at 0.7500 0.7500 0.1609; neighbours 5 Ga at 2.41–2.60 Å, 4 Ho at 3.18 Å
Ga ×8 at 0.0724 0.9276 0.3521; neighbours 6 Ga at 2.52–3.05 Å, 2 Ho at 3.02–3.76 Å
Volume 129.7 Å³ per formula unit, formation energy -254 kJ/mol